Lowest-energy products of mixtures of solids, 0 K (computed)

HfCl4 + Cr: no products of lower energy found
Yb2O3 + V: no products of lower energy found
3 KF + Mg -> 2 K + KMgF3   -10 ± 3 kcal/mol
Re2O7 + 3 WO2 -> 2 ReO2 + 3 WO3   -91 ± 7 kcal/mol
Na2Se + RuSe2: no products of lower energy found
MgTe + Na2Te: no products of lower energy found

* * *

RuF3 + TiF4: no products of lower energy found

Ho2O3 + UO3: no products of lower energy found

TiSe2 + Sc2Se3: no products of lower energy found

CaCl2 + U: no products of lower energy found

3 BaO + 2 Y → 3 Ba + Y2O3
Formation energies (kcal/mol): BaO -132.12; Y 0.00; Ba 0.00; Y2O3 -459.83.
ΔE = 3×(0.00) + 1×(-459.83) − 3×(-132.12) − 2×(0.00) ≈ -63 ± 4 kcal/mol

2 AsCl3 + 3 Ca → 2 As + 3 CaCl2
Formation energies (kcal/mol): AsCl3 -77.9; Ca 0.0; As 0.0; CaCl2 -191.4.
ΔE = 2×(0.0) + 3×(-191.4) − 2×(-77.9) − 3×(0.0) ≈ -418 ± 5 kcal/mol

2 Gd2O3 + 3 Th → 4 Gd + 3 ThO2
Formation energies (kcal/mol): Gd2O3 -439.6; Th 0.0; Gd 0.0; ThO2 -295.0.
ΔE = 4×(0.0) + 3×(-295.0) − 2×(-439.6) − 3×(0.0) ≈ -6 ± 6 kcal/mol

CuSe + Rh2Se3 → CuRh2Se4
Formation energies (kcal/mol): CuSe -10; Rh2Se3 -58; CuRh2Se4 -74.
ΔE = 1×(-74) − 1×(-10) − 1×(-58) = -6 ± 5 kcal/mol

Tc2O7 + 14 Na → 2 Tc + 7 Na2O
Formation energies (kcal/mol): Tc2O7 -253.2; Na 0.0; Tc 0.0; Na2O -98.9.
ΔE = 2×(0.0) + 7×(-98.9) − 1×(-253.2) − 14×(0.0) ≈ -439 ± 10 kcal/mol

Ac2S3 + 3 Pr → 2 Ac + 3 PrS
Formation energies (kcal/mol): Ac2S3 -287; Pr 0; Ac 0; PrS -109.
ΔE = 2×(0) + 3×(-109) − 1×(-287) − 3×(0) = -40 ± 16 kcal/mol